## Crystal structures (calculated, ±3 kJ/mol per atom)

### BaSrI4
Space group P2_1/c (No. 14), 24 atoms in the conventional cell
Cell: a = 8.053 Å, b = 7.294 Å, c = 18.792 Å, β = 109.37 °
Ba ×4; neighbours 7 I at 3.38–3.59 Å
Sr ×4; neighbours 7 I at 3.15–4.21 Å
I ×4; neighbours 1 Sr at 3.15 Å, 2 Ba at 3.38–3.54 Å
I ×4; neighbours 3 Sr at 3.33–4.21 Å, 1 Ba at 3.58 Å
I ×4; neighbours 2 Sr at 3.42–3.55 Å, 2 Ba at 3.58 Å
I ×4; neighbours 1 Sr at 3.15 Å, 2 Ba at 3.40–3.53 Å
Volume 260.3 Å³ per formula unit, formation energy -1112 kJ/mol

---

### Ba2SrI6
Space group C2/c (No. 15), 36 atoms in the conventional cell
Cell: a = 9.128 Å, b = 15.876 Å, c = 10.040 Å, β = 90.69 °
Ba ×8; neighbours 9 I at 3.34–4.30 Å
Sr ×4; neighbours 8 I at 3.33–3.42 Å
I ×8; neighbours 1 Sr at 3.33 Å, 3 Ba at 3.34–4.30 Å
I ×8; neighbours 1 Sr at 3.42 Å, 4 Ba at 3.65–3.87 Å
I ×8; neighbours 2 Sr at 3.35–3.39 Å, 2 Ba at 3.43–3.54 Å
Volume 363.7 Å³ per formula unit, formation energy -1739 kJ/mol

---

### BaSrI4
Space group P2_1/c (No. 14), 48 atoms in the conventional cell
Cell: a = 11.008 Å, b = 11.033 Å, c = 18.633 Å, β = 109.39 °
Ba ×4; neighbours 7 I at 3.39–3.61 Å
Ba ×4; neighbours 7 I at 3.41–3.72 Å
Sr ×4; neighbours 7 I at 3.28–3.43 Å
Sr ×4; neighbours 6 I at 3.17–3.39 Å
I ×4; neighbours 2 Sr at 3.18–3.28 Å, 1 Ba at 3.42 Å
I ×4; neighbours 2 Sr at 3.17–3.32 Å, 2 Ba at 3.45–3.48 Å
I ×4; neighbours 2 Sr at 3.28–3.41 Å, 1 Ba at 3.48 Å
I ×4; neighbours 2 Sr at 3.34–3.39 Å, 2 Ba at 3.47–3.59 Å
I ×4; neighbours 1 Sr at 3.19 Å, 3 Ba at 3.51–3.72 Å
I ×4; neighbours 2 Ba at 3.39–3.50 Å, 1 Sr at 3.43 Å
I ×4; neighbours 1 Sr at 3.34 Å, 2 Ba at 3.41–3.60 Å
I ×4; neighbours 2 Sr at 3.21–3.33 Å, 1 Ba at 3.59 Å
Volume 266.8 Å³ per formula unit, formation energy -1140 kJ/mol

---

### BaSrI4
Space group C2/c (No. 15), 24 atoms in the conventional cell
Cell: a = 10.619 Å, b = 14.699 Å, c = 8.271 Å, β = 127.55 °
Ba ×4; neighbours 8 I at 3.48–3.59 Å
Sr ×4; neighbours 8 I at 3.38–3.46 Å
I ×8; neighbours 2 Sr at 3.43–3.46 Å, 2 Ba at 3.48–3.50 Å
I ×8; neighbours 2 Sr at 3.38–3.45 Å, 2 Ba at 3.50–3.59 Å
Volume 255.9 Å³ per formula unit, formation energy -1148 kJ/mol

---

### BaSr2I6
Space group P-31m (No. 162), 9 atoms in the conventional cell
Cell: a = 8.244 Å, c = 7.298 Å
Ba ×1; neighbours 6 I at 3.42 Å
Sr ×2; neighbours 6 I at 3.25 Å
I ×6; neighbours 2 Sr at 3.25 Å, 1 Ba at 3.42 Å
Volume 429.8 Å³ per formula unit, formation energy -1702 kJ/mol
Same arrangement of atoms: BaCa2I6, Sr2CaI6, CdSb2O6, Li2MnF6

---

### BaSrI4
Space group P-1 (No. 2), 24 atoms in the conventional cell
Cell: a = 10.011 Å, b = 10.764 Å, c = 10.826 Å, α = 88.24 °, β = 89.69 °, γ = 89.98 °
Ba ×2; neighbours 6 I at 3.39–3.43 Å
Ba ×2; neighbours 6 I at 3.39–3.43 Å
Sr ×2; neighbours 6 I at 3.25–3.28 Å
Sr ×2; neighbours 6 I at 3.25–3.28 Å
I ×2; neighbours 1 Sr at 3.25 Å, 2 Ba at 3.39 Å
I ×2; neighbours 1 Sr at 3.25 Å, 2 Ba at 3.39 Å
I ×2; neighbours 2 Sr at 3.27 Å, 1 Ba at 3.42 Å
I ×2; neighbours 2 Sr at 3.28 Å, 1 Ba at 3.43 Å
I ×2; neighbours 2 Sr at 3.28 Å, 1 Ba at 3.43 Å
I ×2; neighbours 2 Sr at 3.28 Å, 1 Ba at 3.42 Å
I ×2; neighbours 1 Sr at 3.25 Å, 2 Ba at 3.39 Å
I ×2; neighbours 1 Sr at 3.25 Å, 2 Ba at 3.39 Å
Volume 291.5 Å³ per formula unit, formation energy -1140 kJ/mol

* * *

## Crystal structure (±0.7 kcal/mol per atom)

BaSr2I6
Space group P4_2/mnm (No. 136), 18 atoms in the conventional cell
Cell: a = 7.720 Å, c = 14.999 Å
Ba ×2 at 0.5000 0.5000 0.0000; neighbours 6 I at 3.38–3.41 Å
Sr ×4 at 0.5000 0.5000 0.3331; neighbours 6 I at 3.25 Å
I ×8 at 0.7018 0.2982 0.1735; neighbours 2 Sr at 3.25 Å, 1 Ba at 3.41 Å
I ×4 at 0.6902 0.3098 0.5000; neighbours 2 Sr at 3.25 Å, 1 Ba at 3.38 Å
Volume 447.0 Å³ per formula unit, formation energy -404 kcal/mol
Same arrangement of atoms: Cr2TeO6, Rh2UO6, CrSb2O6, Fe2TeO6